# Crystal structures (calculated, machine-learned potential, ±0.05 eV/atom)

Br2
Space group Immm (No. 71), 2 atoms in the conventional cell
Cell: a = 2.551 Å, b = 3.404 Å, c = 6.732 Å
Br ×2 at 0.0000 0.0000 0.0000; neighbours 2 Br at 2.55 Å
Volume 58.5 Å³ per formula unit, formation energy 0.231 eV/atom

---

Br2
Space group Cmce (No. 64), 8 atoms in the conventional cell
Cell: a = 6.523 Å, b = 4.523 Å, c = 8.552 Å
Br ×8 at 0.5000 0.1427 0.6115; neighbours 1 Br at 2.30 Å
Volume 63.1 Å³ per formula unit, formation energy 0.000 eV/atom

---

Br2
Space group Immm (No. 71), 2 atoms in the conventional cell
Cell: a = 2.551 Å, b = 3.401 Å, c = 6.708 Å
Br ×2 at 0.0000 0.0000 0.0000; neighbours 2 Br at 2.55 Å
Volume 58.2 Å³ per formula unit, formation energy 0.231 eV/atom

---

CBr4
Space group C2/c (No. 15), 160 atoms in the conventional cell
Cell: a = 20.882 Å, b = 11.717 Å, c = 20.498 Å, β = 111.71 °
C ×8 at 0.1282 0.6820 0.6229; neighbours 4 Br at 1.93 Å
C ×8 at 0.1610 0.2123 0.6256; neighbours 4 Br at 1.93 Å
C ×8 at 0.0922 0.9636 0.8775; neighbours 4 Br at 1.93 Å
C ×8 at 0.8803 0.5691 0.1226; neighbours 4 Br at 1.93 Å
Br ×8 at 0.1738 0.0522 0.6494; neighbours 1 C at 1.93 Å
Br ×8 at 0.8680 0.2246 0.2979; neighbours 1 C at 1.94 Å
Br ×8 at 0.8241 0.0154 0.0412; neighbours 1 C at 1.93 Å
Br ×8 at 0.8026 0.6706 0.1029; neighbours 1 C at 1.93 Å
Br ×8 at 0.9639 0.6569 0.1451; neighbours 1 C at 1.93 Å
Br ×8 at 0.7870 0.4028 0.3537; neighbours 1 C at 1.93 Å
Br ×8 at 0.8670 0.4748 0.0412; neighbours 1 C at 1.93 Å
Br ×8 at 0.9843 0.0260 0.6029; neighbours 1 C at 1.93 Å
Br ×8 at 0.9229 0.8031 0.6438; neighbours 1 C at 1.93 Å
Br ×8 at 0.8455 0.7034 0.2960; neighbours 1 C at 1.93 Å
Br ×8 at 0.0767 0.2327 0.5447; neighbours 1 C at 1.94 Å
Br ×8 at 0.1154 0.7791 0.5429; neighbours 1 C at 1.93 Å
Br ×8 at 0.2376 0.2686 0.6036; neighbours 1 C at 1.93 Å
Br ×8 at 0.5515 0.9224 0.1009; neighbours 1 C at 1.93 Å
Br ×8 at 0.8872 0.4721 0.2013; neighbours 1 C at 1.94 Å
Br ×8 at 0.8984 0.0409 0.7020; neighbours 1 C at 1.94 Å
Volume 145.6 Å³ per formula unit, formation energy 0.157 eV/atom

---

CaH24C6N12Br2O6
Space group P2_1/c (No. 14), 102 atoms in the conventional cell
Cell: a = 10.118 Å, b = 7.815 Å, c = 12.811 Å, β = 93.32 °
Ca ×2 at 0.0000 0.5000 0.5000; neighbours 6 O at 2.32–2.34 Å
H ×4 at 0.4444 0.6883 0.4765; neighbours 1 N at 1.01 Å
H ×4 at 0.4645 0.6535 0.3426; neighbours 1 N at 1.01 Å
H ×4 at 0.3023 0.5293 0.2422; neighbours 1 N at 1.01 Å
H ×4 at 0.1469 0.4973 0.2915; neighbours 1 N at 1.01 Å
H ×4 at 0.2911 0.3414 0.5539; neighbours 1 N at 1.01 Å
H ×4 at 0.3718 0.1445 0.5657; neighbours 1 N at 1.01 Å
H ×4 at 0.2579 0.9012 0.5447; neighbours 1 N at 1.01 Å
H ×4 at 0.0875 0.9031 0.5174; neighbours 1 N at 1.02 Å
H ×4 at 0.2701 0.6669 0.6710; neighbours 1 N at 1.01 Å
H ×4 at 0.3410 0.5297 0.7648; neighbours 1 N at 1.01 Å
H ×4 at 0.2205 0.3093 0.8233; neighbours 1 N at 1.01 Å
H ×4 at 0.0524 0.2938 0.7938; neighbours 1 N at 1.01 Å
C ×4 at 0.2895 0.5761 0.3976; neighbours 1 O at 1.26 Å, 2 N at 1.34 Å
C ×4 at 0.1711 0.1356 0.5463; neighbours 1 O at 1.26 Å, 2 N at 1.34 Å
C ×4 at 0.1419 0.4994 0.7312; neighbours 1 O at 1.27 Å, 2 N at 1.33 Å
Br ×4 at 0.5062 0.3586 0.8603
N ×4 at 0.4138 0.6350 0.4073; neighbours 2 H at 1.01 Å, 1 C at 1.34 Å
N ×4 at 0.2456 0.5147 0.3040; neighbours 2 H at 1.01 Å, 1 C at 1.34 Å
N ×4 at 0.2879 0.2143 0.5675; neighbours 2 H at 1.01 Å, 1 C at 1.35 Å
N ×4 at 0.1707 0.9638 0.5460; neighbours 2 H at 1.01 Å, 1 C at 1.34 Å
N ×4 at 0.2589 0.5763 0.7255; neighbours 2 H at 1.01 Å, 1 C at 1.33 Å
N ×4 at 0.1355 0.3655 0.7961; neighbours 2 H at 1.01 Å, 1 C at 1.34 Å
O ×4 at 0.2182 0.5725 0.4751; neighbours 1 C at 1.26 Å, 1 Ca at 2.32 Å
O ×4 at 0.0660 0.2197 0.5315; neighbours 1 C at 1.26 Å, 1 Ca at 2.32 Å
O ×4 at 0.0403 0.5531 0.6789; neighbours 1 C at 1.27 Å, 1 Ca at 2.34 Å
Volume 505.6 Å³ per formula unit, formation energy -0.644 eV/atom

---

CaH24C6Br2O6
Space group P-3 (No. 147), 39 atoms in the conventional cell
Cell: a = 8.433 Å, c = 6.645 Å
Ca ×1 at 0.0000 0.0000 0.5000; neighbours 6 O at 2.33 Å
H ×6 at 0.6319 0.8775 0.6895; neighbours 1 O at 0.98 Å
H ×6 at 0.6840 0.1800 0.6860; neighbours 1 C at 1.09 Å
H ×6 at 0.6940 0.0971 0.9300; neighbours 1 C at 1.09 Å
H ×6 at 0.8986 0.2412 0.7967; neighbours 1 C at 1.09 Å
C ×6 at 0.7568 0.1326 0.7815; neighbours 3 H at 1.09 Å, 1 O at 1.43 Å
Br ×2 at 0.3333 0.6667 0.7250
O ×6 at 0.7579 0.9792 0.6905; neighbours 1 H at 0.98 Å, 1 C at 1.43 Å, 1 Ca at 2.33 Å
Volume 409.2 Å³ per formula unit, formation energy -0.680 eV/atom

---

CdH9C3SBrCl2O
Space group P2_12_12_1 (No. 19), 72 atoms in the conventional cell
Cell: a = 6.702 Å, b = 10.220 Å, c = 13.314 Å
Cd ×4 at 0.9011 0.2505 0.4998; neighbours 4 Cl at 2.60–2.65 Å, 2 Br at 2.76 Å
H ×4 at 0.0020 0.1130 0.1053; neighbours 1 C at 1.09 Å
H ×4 at 0.0088 0.8892 0.3916; neighbours 1 C at 1.09 Å
H ×4 at 0.8888 0.1223 0.2283; neighbours 1 C at 1.09 Å
H ×4 at 0.1288 0.8789 0.2702; neighbours 1 C at 1.09 Å
H ×4 at 0.5461 0.2428 0.2588; neighbours 1 C at 1.09 Å
H ×4 at 0.4287 0.1496 0.1600; neighbours 1 C at 1.09 Å
H ×4 at 0.5845 0.8256 0.3411; neighbours 1 C at 1.09 Å
H ×4 at 0.7759 0.0248 0.1307; neighbours 1 C at 1.09 Å
H ×4 at 0.2428 0.9702 0.3712; neighbours 1 C at 1.09 Å
C ×4 at 0.8633 0.1120 0.1478; neighbours 3 H at 1.09 Å, 1 S at 1.75 Å
C ×4 at 0.1501 0.8865 0.3512; neighbours 3 H at 1.09 Å, 1 S at 1.75 Å
C ×4 at 0.5040 0.2405 0.1798; neighbours 3 H at 1.09 Å, 1 S at 1.75 Å
S ×4 at 0.7222 0.2467 0.1083; neighbours 1 O at 1.44 Å, 3 C at 1.75 Å
Br ×4 at 0.1519 0.4333 0.5866; neighbours 2 Cd at 2.76 Å
Cl ×4 at 0.8496 0.5806 0.9178; neighbours 2 Cd at 2.64 Å
Cl ×4 at 0.1496 0.2521 0.3496; neighbours 2 Cd at 2.60–2.62 Å
O ×4 at 0.6846 0.2474 0.0016; neighbours 1 S at 1.44 Å
Volume 228.0 Å³ per formula unit, formation energy -0.489 eV/atom

---

CdH8C4N8Br2
Space group P2_1/c (No. 14), 46 atoms in the conventional cell
Cell: a = 3.885 Å, b = 8.362 Å, c = 17.370 Å, β = 99.68 °
Cd ×2 at 0.0000 0.5000 0.5000; neighbours 2 N at 2.33 Å, 4 Br at 2.76 Å
H ×4 at 0.4051 0.2893 0.1552; neighbours 1 N at 1.01 Å
H ×4 at 0.2174 0.2668 0.2380; neighbours 1 N at 1.01 Å
H ×4 at 0.3655 0.5298 0.0893; neighbours 1 N at 1.01 Å
H ×4 at 0.1910 0.6952 0.1296; neighbours 1 N at 1.01 Å
C ×4 at 0.9953 0.4903 0.3094; neighbours 2 N at 1.17–1.30 Å
C ×4 at 0.2031 0.4917 0.1934; neighbours 3 N at 1.33–1.34 Å
Br ×4 at 0.5185 0.2713 0.5247; neighbours 2 Cd at 2.76 Å
N ×4 at 0.9260 0.4380 0.3676; neighbours 1 C at 1.17 Å, 1 Cd at 2.33 Å
N ×4 at 0.0446 0.5649 0.2468; neighbours 2 C at 1.30–1.34 Å
N ×4 at 0.3143 0.3410 0.2006; neighbours 2 H at 1.01 Å, 1 C at 1.33 Å
N ×4 at 0.2520 0.5775 0.1320; neighbours 2 H at 1.01 Å, 1 C at 1.33 Å
Volume 278.1 Å³ per formula unit, formation energy -0.179 eV/atom

* * *

# Crystal structures (±0.05 eV per atom)

### CdH16C4N2Br4
Space group P2_1/c (No. 14), 108 atoms in the conventional cell
Cell: a = 8.141 Å, b = 11.586 Å, c = 16.539 Å, β = 115.32 °
Cd ×4 at 0.2376 0.2072 0.4514; neighbours 4 Br at 2.56–2.61 Å
H ×4 at 0.0188 0.7006 0.8290; neighbours 1 C at 1.09 Å
H ×4 at 0.3055 0.7221 0.4230; neighbours 1 N at 1.03 Å
H ×4 at 0.1757 0.7796 0.9781; neighbours 1 N at 1.03 Å
H ×4 at 0.4866 0.6065 0.1505; neighbours 1 N at 1.03 Å
H ×4 at 0.4646 0.0269 0.6141; neighbours 1 N at 1.02 Å
H ×4 at 0.7484 0.4943 0.2376; neighbours 1 C at 1.09 Å
H ×4 at 0.3653 0.4545 0.6974; neighbours 1 C at 1.09 Å
H ×4 at 0.0880 0.3253 0.6523; neighbours 1 C at 1.09 Å
H ×4 at 0.1838 0.9653 0.6095; neighbours 1 C at 1.08 Å
H ×4 at 0.6536 0.0499 0.9911; neighbours 1 C at 1.09 Å
H ×4 at 0.0473 0.6632 0.2868; neighbours 1 C at 1.09 Å
H ×4 at 0.2973 0.9283 0.7248; neighbours 1 C at 1.09 Å
H ×4 at 0.2613 0.9782 0.8920; neighbours 1 C at 1.09 Å
H ×4 at 0.1113 0.5185 0.4449; neighbours 1 C at 1.09 Å
H ×4 at 0.6070 0.1003 0.7644; neighbours 1 C at 1.08 Å
H ×4 at 0.7189 0.5761 0.8084; neighbours 1 C at 1.09 Å
C ×4 at 0.7691 0.0594 0.0558; neighbours 3 H at 1.09 Å, 1 N at 1.48 Å
C ×4 at 0.9691 0.2070 0.1590; neighbours 3 H at 1.09 Å, 1 N at 1.48 Å
C ×4 at 0.3730 0.5119 0.7509; neighbours 3 H at 1.08 Å, 1 N at 1.48 Å
C ×4 at 0.7061 0.4877 0.8267; neighbours 3 H at 1.08 Å, 1 N at 1.48 Å
Br ×4 at 0.9202 0.2067 0.9050; neighbours 1 Cd at 2.56 Å
Br ×4 at 0.4458 0.2665 0.6158; neighbours 1 Cd at 2.61 Å
Br ×4 at 0.6042 0.7889 0.1428; neighbours 1 Cd at 2.59 Å
Br ×4 at 0.2274 0.9846 0.4368; neighbours 1 Cd at 2.59 Å
N ×4 at 0.1937 0.6842 0.4257; neighbours 2 H at 1.03 Å, 2 C at 1.48 Å
N ×4 at 0.4686 0.5228 0.1661; neighbours 2 H at 1.02 Å, 2 C at 1.48 Å
Volume 352.5 Å³ per formula unit, formation energy -10.88 eV per formula unit

---

### CdH12C4NBr3
Space group P6_1 (No. 169), 126 atoms in the conventional cell
Cell: a = 9.155 Å, c = 20.855 Å
Cd ×6 at 0.9744 0.0029 0.3330; neighbours 6 Br at 2.76–2.80 Å
H ×6 at 0.7987 0.5271 0.5314; neighbours 1 C at 1.09 Å
H ×6 at 0.6420 0.3033 0.1509; neighbours 1 C at 1.09 Å
H ×6 at 0.8469 0.3728 0.6485; neighbours 1 C at 1.09 Å
H ×6 at 0.5063 0.1271 0.1998; neighbours 1 C at 1.09 Å
H ×6 at 0.3185 0.6703 0.5171; neighbours 1 C at 1.09 Å
H ×6 at 0.0798 0.5274 0.7433; neighbours 1 C at 1.09 Å
H ×6 at 0.2322 0.4839 0.1435; neighbours 1 C at 1.09 Å
H ×6 at 0.9395 0.4549 0.9549; neighbours 1 C at 1.09 Å
H ×6 at 0.2535 0.8255 0.3661; neighbours 1 C at 1.09 Å
H ×6 at 0.6003 0.7189 0.7561; neighbours 1 C at 1.09 Å
H ×6 at 0.4543 0.9309 0.0371; neighbours 1 C at 1.09 Å
H ×6 at 0.2507 0.8402 0.4511; neighbours 1 C at 1.09 Å
C ×6 at 0.6053 0.3683 0.8621; neighbours 3 H at 1.09 Å, 1 N at 1.49 Å
C ×6 at 0.6156 0.3502 0.9778; neighbours 3 H at 1.09 Å, 1 N at 1.49 Å
C ×6 at 0.1766 0.4915 0.7438; neighbours 3 H at 1.09 Å, 1 N at 1.49 Å
C ×6 at 0.4798 0.6042 0.7495; neighbours 3 H at 1.09 Å, 1 N at 1.49 Å
Br ×6 at 0.8389 0.0818 0.7506; neighbours 2 Cd at 2.77–2.79 Å
Br ×6 at 0.2843 0.2027 0.0899; neighbours 2 Cd at 2.76–2.80 Å
Br ×6 at 0.1451 0.2824 0.9082; neighbours 2 Cd at 2.76–2.79 Å
N ×6 at 0.3520 0.6957 0.0832; neighbours 4 C at 1.49 Å
Volume 252.3 Å³ per formula unit, formation energy -7.58 eV per formula unit

---

### CdCNBr3
Space group P1 (No. 1), 12 atoms in the conventional cell
Cell: a = 6.377 Å, b = 6.952 Å, c = 8.326 Å, α = 88.18 °, β = 68.17 °, γ = 85.83 °
Cd ×1 at 0.9664 0.3853 0.9392; neighbours 1 N at 2.49 Å, 4 Br at 2.61–2.75 Å
Cd ×1 at 0.9061 0.8843 0.0601; neighbours 1 N at 2.50 Å, 4 Br at 2.61–2.74 Å
C ×1 at 0.3057 0.6464 0.5682; neighbours 1 N at 1.16 Å, 1 Br at 1.78 Å
C ×1 at 0.8737 0.1440 0.4328; neighbours 1 N at 1.16 Å, 1 Br at 1.78 Å
Br ×1 at 0.5979 0.1766 0.1107; neighbours 2 Cd at 2.65–2.75 Å
Br ×1 at 0.3895 0.8235 0.4011; neighbours 1 C at 1.78 Å
Br ×1 at 0.0644 0.5685 0.1688; neighbours 2 Cd at 2.61 Å
Br ×1 at 0.7837 0.3211 0.5987; neighbours 1 C at 1.78 Å
Br ×1 at 0.7074 0.6773 0.8870; neighbours 2 Cd at 2.65–2.74 Å
Br ×1 at 0.2285 0.0696 0.8319; neighbours 2 Cd at 2.61 Å
N ×1 at 0.2467 0.5346 0.6794; neighbours 1 C at 1.16 Å, 1 Cd at 2.49 Å
N ×1 at 0.9299 0.0321 0.3221; neighbours 1 C at 1.16 Å, 1 Cd at 2.50 Å
Volume 170.9 Å³ per formula unit, formation energy -1.32 eV per formula unit